Y2Fe17C3 polymorphs (calculated, ±3 kcal/mol)

A) R-3m, 269.4 Å³ per formula unit, energy above the lowest 0.0 kcal/mol; a = 8.644 Å, c = 12.489 Å
   Y (0.667, 0.333, 0.991): 3 C at 2.50 Å, 19 Fe at 3.09–3.32 Å, 1 Y at 3.93 Å
   Fe (0.167, 0.833, 0.833): 10 Fe at 2.44–2.65 Å, 2 Y at 3.32 Å
   Fe (0.617, 0.950, 0.667): 1 C at 1.87 Å, 10 Fe at 2.44–2.73 Å, 2 Y at 3.12 Å
   Fe (0.496, 0.504, 0.846): 1 C at 1.92 Å, 9 Fe at 2.47–2.68 Å, 3 Y at 3.12–3.32 Å
   Fe (0.667, 0.333, 0.238): 13 Fe at 2.39–2.73 Å, 1 Y at 3.09 Å
   C (0.500, 0.500, 0.000): 4 Fe at 1.87–1.92 Å, 2 Y at 2.50 Å

B) P6_3/mmc, 269.5 Å³ per formula unit, energy above the lowest 0.8 kcal/mol; a = 8.641 Å, c = 8.335 Å
   Y (0.333, 0.667, 0.750): 3 C at 2.51 Å, 20 Fe at 2.98–3.25 Å
   Y (0.000, 0.000, 0.750): 3 C at 2.48 Å, 18 Fe at 3.09–3.38 Å, 2 Y at 4.17 Å
   Fe (0.380, 0.052, 0.750): 1 C at 1.87 Å, 10 Fe at 2.39–2.72 Å, 2 Y at 3.09–3.14 Å
   Fe (0.333, 0.667, 0.108): 13 Fe at 2.37–2.72 Å, 1 Y at 2.98 Å
   Fe (0.169, 0.337, 0.520): 1 C at 1.92 Å, 9 Fe at 2.48–2.68 Å, 3 Y at 3.12–3.38 Å
   Fe (0.500, 0.000, 0.500): 10 Fe at 2.46–2.65 Å, 2 Y at 3.25 Å
   C (0.165, 0.331, 0.750): 4 Fe at 1.87–1.92 Å, 2 Y at 2.48–2.51 Å

---

Mg6YC polymorphs (±1.2 kcal/mol)

A) P1, 177.6 Å³ per formula unit, energy above the lowest 0.0 kcal/mol
   Y: 2 C at 2.33 Å, 10 Mg at 3.08–3.69 Å, 2 Y at 3.43 Å
   Mg: 10 Mg at 3.02–3.45 Å, 1 Y at 3.59 Å
   Mg: 10 Mg at 3.02–3.45 Å, 1 Y at 3.64 Å
   Mg: 2 C at 2.28 Å, 8 Mg at 2.96–3.43 Å, 2 Y at 3.08–3.61 Å
   Mg: 10 Mg at 2.96–3.46 Å, 2 Y at 3.65–3.69 Å
   Mg: 1 C at 2.19 Å, 10 Mg at 2.96–3.46 Å, 2 Y at 3.42 Å
   Mg: 1 C at 2.20 Å, 8 Mg at 2.96–3.43 Å, 2 Y at 3.36 Å
   C: 4 Mg at 2.19–2.28 Å, 2 Y at 2.33 Å

B) P1, 178.3 Å³ per formula unit, energy above the lowest 6.7 kcal/mol
   Y: 1 C at 2.31 Å, 13 Mg at 3.18–3.80 Å
   Mg: 1 C at 2.17 Å, 8 Mg at 2.97–3.33 Å, 2 Y at 3.19–3.25 Å
   Mg: 1 C at 2.17 Å, 7 Mg at 2.99–3.25 Å, 2 Y at 3.35–3.43 Å
   Mg: 1 C at 2.18 Å, 8 Mg at 2.99–3.39 Å, 2 Y at 3.18–3.39 Å
   Mg: 1 C at 2.23 Å, 7 Mg at 2.97–3.38 Å, 3 Y at 3.20–3.80 Å
   Mg: 1 C at 2.27 Å, 10 Mg at 3.00–3.39 Å, 2 Y at 3.67–3.76 Å
   Mg: 8 Mg at 3.09–3.34 Å, 2 Y at 3.33–3.44 Å
   C: 5 Mg at 2.17–2.27 Å, 1 Y at 2.31 Å

---

Relaxed crystal structures (±0.03 eV/atom)

YCO4
Space group P2_12_12_1 (No. 19), 24 atoms in the conventional cell
Cell: a = 4.757 Å, b = 7.093 Å, c = 8.562 Å
Y ×4 at 0.0319 0.8718 0.8369; neighbours 9 O at 2.24–2.76 Å
C ×4 at 0.0094 0.9566 0.1675; neighbours 3 O at 1.27–1.29 Å
O ×4 at 0.9703 0.6884 0.6263; neighbours 2 Y at 2.24–2.27 Å
O ×4 at 0.5402 0.9383 0.7840; neighbours 1 C at 1.27 Å, 2 Y at 2.43–2.51 Å
O ×4 at 0.7670 0.5744 0.8718; neighbours 1 C at 1.29 Å, 3 Y at 2.48–2.76 Å
O ×4 at 0.3144 0.6154 0.9170; neighbours 1 C at 1.28 Å, 2 Y at 2.35 Å
Volume 72.2 Å³ per formula unit, formation energy -2.282 eV/atom

OsC4Cl2O4
Space group P4_2/mnm (No. 136), 22 atoms in the conventional cell
Cell: a = 5.754 Å, c = 11.490 Å
Os ×2 at 0.5000 0.5000 0.0000; neighbours 4 C at 1.98 Å, 2 Cl at 2.40 Å
C ×8 at 0.1704 0.1704 0.3773; neighbours 1 O at 1.13 Å, 1 Os at 1.98 Å
Cl ×4 at 0.7954 0.7954 0.0000; neighbours 1 Os at 2.40 Å
O ×8 at 0.7628 0.2372 0.1960; neighbours 1 C at 1.13 Å
Volume 190.2 Å³ per formula unit, formation energy -0.816 eV/atom

MoSCl
Space group F-43m (No. 216), 48 atoms in the conventional cell
Cell: a = 9.658 Å
Mo ×16 at 0.6482 0.8518 0.8518; neighbours 3 S at 2.33 Å, 3 Cl at 2.61 Å, 3 Mo at 2.78 Å
S ×16 at 0.3850 0.6150 0.1150; neighbours 3 Mo at 2.33 Å
Cl ×16 at 0.3809 0.6191 0.6191; neighbours 3 Mo at 2.61 Å
Volume 56.3 Å³ per formula unit, formation energy -1.046 eV/atom
Same arrangement of atoms: MoSI, ReTeS, MoSBr

KLiLu2Mo4O16
Space group C2/c (No. 15), 96 atoms in the conventional cell
Cell: a = 5.115 Å, b = 12.368 Å, c = 19.225 Å, β = 93.28 °
K ×4 at 0.5000 0.0320 0.7500; neighbours 10 O at 2.62–3.12 Å
Li ×4 at 0.5000 0.3153 0.7500; neighbours 4 O at 2.00–2.04 Å
Lu ×8 at 0.4981 0.1474 0.5309; neighbours 8 O at 2.24–2.43 Å
Mo ×8 at 0.5145 0.4382 0.5922; neighbours 5 O at 1.73–2.46 Å
Mo ×8 at 0.0073 0.2438 0.6467; neighbours 4 O at 1.73–1.85 Å
O ×8 at 0.6658 0.3306 0.5417; neighbours 1 Mo at 1.84 Å, 2 Lu at 2.29–2.43 Å
O ×8 at 0.8616 0.3634 0.6719; neighbours 2 Mo at 1.74–2.46 Å, 1 K at 2.64 Å
O ×8 at 0.7653 0.4812 0.9636; neighbours 1 Mo at 1.82 Å, 2 Lu at 2.33–2.38 Å
O ×8 at 0.8159 0.2633 0.9335; neighbours 1 Mo at 1.85 Å, 2 Lu at 2.29–2.32 Å
O ×8 at 0.6186 0.4123 0.8288; neighbours 1 Mo at 1.73 Å, 1 Li at 2.00 Å, 1 K at 2.94 Å
O ×8 at 0.7250 0.4502 0.1013; neighbours 1 Mo at 1.75 Å, 1 Lu at 2.34 Å, 1 K at 3.12 Å
O ×8 at 0.7454 0.1507 0.6306; neighbours 1 Mo at 1.78 Å, 1 Lu at 2.24 Å, 1 K at 3.05 Å
O ×8 at 0.7718 0.2049 0.7864; neighbours 1 Mo at 1.73 Å, 1 Li at 2.04 Å, 1 K at 2.62 Å
Volume 303.6 Å³ per formula unit, formation energy -2.547 eV/atom

---

Relaxed crystal structures (±0.05 eV/atom)

Ca3Y2N4
Space group C2/c (No. 15), 36 atoms in the conventional cell
Cell: a = 10.050 Å, b = 8.484 Å, c = 7.103 Å, β = 90.02 °
Ca ×8; neighbours 5 N at 2.39–2.67 Å
Ca ×4; neighbours 6 N at 2.41–2.76 Å
Y ×8; neighbours 5 N at 2.31–2.65 Å
N ×8; neighbours 2 Y at 2.31 Å, 4 Ca at 2.39–2.67 Å
N ×8; neighbours 3 Y at 2.32–2.65 Å, 4 Ca at 2.52–2.76 Å
Volume 151.4 Å³ per formula unit, formation energy -1.146 eV/atom

---

Sc3SnC
Space group Pm-3m (No. 221), 5 atoms in the conventional cell
Cell: a = 4.499 Å
Sc ×3; neighbours 2 C at 2.25 Å, 4 Sn at 3.18 Å, 8 Sc at 3.18 Å
Sn ×1; neighbours 12 Sc at 3.18 Å
C ×1; neighbours 6 Sc at 2.25 Å
Volume 91.1 Å³ per formula unit, formation energy -0.893 eV/atom

---

KMg2AlFeH2Si3O12
Space group P1 (No. 1), 22 atoms in the conventional cell
Cell: a = 5.296 Å, b = 5.298 Å, c = 10.328 Å, α = 79.74 °, β = 85.34 °, γ = 60.08 °
K ×1; neighbours 12 O at 2.73–3.45 Å
Mg ×1; neighbours 6 O at 2.00–2.14 Å
Mg ×1; neighbours 6 O at 2.00–2.11 Å
Al ×1; neighbours 4 O at 1.74 Å
Fe ×1; neighbours 6 O at 2.01–2.20 Å
Si ×1; neighbours 4 O at 1.62–1.64 Å
Si ×1; neighbours 4 O at 1.59–1.65 Å
Si ×1; neighbours 4 O at 1.59–1.64 Å
H ×1; neighbours 1 O at 0.96 Å
H ×1; neighbours 1 O at 0.95 Å
O ×1; neighbours 1 H at 0.96 Å, 2 Mg at 2.01 Å, 1 Fe at 2.07 Å
O ×1; neighbours 1 H at 0.95 Å, 2 Mg at 2.06–2.08 Å, 1 Fe at 2.13 Å
O ×1; neighbours 1 Al at 1.74 Å, 2 Mg at 2.00 Å, 1 Fe at 2.01 Å
O ×1; neighbours 1 Si at 1.64 Å, 2 Mg at 2.05 Å, 1 Fe at 2.13 Å
O ×1; neighbours 1 Si at 1.59 Å, 2 Mg at 2.11–2.14 Å, 1 Fe at 2.16 Å
O ×1; neighbours 1 Si at 1.59 Å, 2 Mg at 2.08–2.10 Å, 1 Fe at 2.20 Å
O ×1; neighbours 1 Si at 1.62 Å, 1 Al at 1.75 Å, 2 K at 2.73–3.45 Å
O ×1; neighbours 2 Si at 1.64 Å, 2 K at 3.22–3.35 Å
O ×1; neighbours 1 Si at 1.62 Å, 1 Al at 1.75 Å, 2 K at 2.73–3.42 Å
O ×1; neighbours 1 Si at 1.62 Å, 1 Al at 1.75 Å, 2 K at 2.73–3.42 Å
O ×1; neighbours 2 Si at 1.64 Å, 2 K at 3.24–3.32 Å
O ×1; neighbours 2 Si at 1.64 Å, 2 K at 3.23–3.29 Å
Volume 247.2 Å³ per formula unit, formation energy -2.781 eV/atom

---

KFeSeS
Space group C2 (No. 5), 16 atoms in the conventional cell
Cell: a = 7.160 Å, b = 11.362 Å, c = 5.525 Å, β = 113.67 °
K ×2; neighbours 4 Se at 3.31–3.45 Å, 4 S at 3.36–3.51 Å
K ×2; neighbours 4 S at 3.35–3.50 Å, 4 Se at 3.39–3.46 Å
Fe ×2; neighbours 2 S at 2.24 Å, 2 Se at 2.36 Å
Fe ×2; neighbours 2 S at 2.23 Å, 2 Se at 2.37 Å
Se ×4; neighbours 2 Fe at 2.36–2.37 Å, 4 K at 3.31–3.46 Å
S ×4; neighbours 2 Fe at 2.23 Å, 4 K at 3.35–3.51 Å
Volume 102.9 Å³ per formula unit, formation energy -0.885 eV/atom

---

Dy14Ti10O41
Space group Cm (No. 8), 130 atoms in the conventional cell
Cell: a = 12.542 Å, b = 7.179 Å, c = 17.521 Å, β = 90.80 °
Dy ×2; neighbours 7 O at 2.17–2.37 Å
Dy ×2; neighbours 8 O at 2.22–3.18 Å
Dy ×2; neighbours 7 O at 2.11–3.10 Å
Dy ×4; neighbours 7 O at 2.22–2.63 Å
Dy ×2; neighbours 7 O at 2.14–3.08 Å
Dy ×2; neighbours 7 O at 2.20–2.44 Å
Dy ×4; neighbours 8 O at 2.19–2.69 Å
Dy ×2; neighbours 7 O at 2.17–2.42 Å
Dy ×2; neighbours 8 O at 2.17–2.68 Å
Dy ×4; neighbours 8 O at 2.21–3.12 Å
Dy ×2; neighbours 8 O at 2.17–2.72 Å
Ti ×4; neighbours 6 O at 1.88–2.14 Å
Ti ×4; neighbours 6 O at 1.86–2.10 Å
Ti ×2; neighbours 6 O at 1.91–2.08 Å
Ti ×4; neighbours 6 O at 1.89–2.05 Å
Ti ×2; neighbours 6 O at 1.85–2.06 Å
Ti ×2; neighbours 6 O at 1.92–2.06 Å
Ti ×2; neighbours 6 O at 1.89–2.15 Å
O ×2; neighbours 2 Ti at 1.99 Å, 2 Dy at 2.32–2.45 Å
O ×4; neighbours 1 Ti at 2.10 Å, 3 Dy at 2.21–2.32 Å
O ×4; neighbours 1 Ti at 2.14 Å, 3 Dy at 2.27–2.30 Å
O ×2; neighbours 4 Dy at 2.17–2.25 Å
O ×4; neighbours 2 Ti at 1.86–2.08 Å, 2 Dy at 2.42–2.63 Å
O ×2; neighbours 2 Ti at 1.90 Å, 1 Dy at 2.37 Å
O ×4; neighbours 2 Ti at 1.89–1.97 Å, 2 Dy at 2.41–2.69 Å
O ×2; neighbours 1 Ti at 1.96 Å, 3 Dy at 2.30–2.32 Å
O ×4; neighbours 1 Ti at 1.89 Å, 3 Dy at 2.27–2.45 Å
O ×2; neighbours 4 Dy at 2.20–2.22 Å
O ×4; neighbours 2 Ti at 1.91–2.09 Å, 2 Dy at 2.40–2.42 Å
O ×2; neighbours 4 Dy at 2.11–2.22 Å
O ×2; neighbours 2 Ti at 1.91–1.96 Å, 2 Dy at 2.51 Å
O ×4; neighbours 2 Ti at 1.93–2.00 Å, 2 Dy at 2.44–2.54 Å
O ×2; neighbours 2 Ti at 1.93 Å, 2 Dy at 2.32–2.68 Å
O ×4; neighbours 2 Ti at 1.85–1.99 Å, 3 Dy at 2.52–3.18 Å
O ×2; neighbours 2 Ti at 1.91 Å, 2 Dy at 2.27–3.10 Å
O ×2; neighbours 2 Ti at 1.94–2.06 Å, 2 Dy at 2.44 Å
O ×4; neighbours 2 Ti at 1.95–2.15 Å, 2 Dy at 2.41–2.44 Å
O ×4; neighbours 2 Ti at 1.92–2.05 Å, 2 Dy at 2.37–2.58 Å
O ×2; neighbours 4 Dy at 2.17–2.22 Å
O ×2; neighbours 4 Dy at 2.17–2.23 Å
O ×4; neighbours 1 Ti at 1.92 Å, 3 Dy at 2.29–2.48 Å
O ×2; neighbours 2 Ti at 1.96–1.98 Å, 2 Dy at 2.56 Å
O ×2; neighbours 1 Ti at 1.97 Å, 3 Dy at 2.24 Å
O ×2; neighbours 2 Ti at 1.97 Å, 2 Dy at 2.28–2.72 Å
O ×4; neighbours 2 Ti at 1.89–2.06 Å, 2 Dy at 2.38–2.47 Å
O ×2; neighbours 4 Dy at 2.14–2.21 Å
O ×2; neighbours 2 Ti at 1.88 Å, 2 Dy at 2.30–3.08 Å
Volume 788.7 Å³ per formula unit, formation energy -3.620 eV/atom

---

NaRu4O8
Space group I4/m (No. 87), 26 atoms in the conventional cell
Cell: a = 9.388 Å, c = 3.070 Å
Na ×2; neighbours 8 O at 2.57 Å
Ru ×8; neighbours 6 O at 1.96–2.05 Å, 2 Ru at 2.65 Å
O ×8; neighbours 3 Ru at 1.98–2.05 Å, 2 Na at 2.57 Å
O ×8; neighbours 3 Ru at 1.96 Å
Volume 135.3 Å³ per formula unit, formation energy -1.129 eV/atom

---

Fe4IrN4
Space group P-1 (No. 2), 18 atoms in the conventional cell
Cell: a = 5.414 Å, b = 5.619 Å, c = 7.372 Å, α = 69.33 °, β = 79.49 °, γ = 61.49 °
Fe ×2; neighbours 4 N at 1.90–1.94 Å, 1 Fe at 2.65 Å
Fe ×2; neighbours 4 N at 1.94–1.96 Å
Fe ×2; neighbours 4 N at 1.96–2.01 Å, 2 Fe at 2.64 Å
Fe ×2; neighbours 4 N at 1.93–2.00 Å, 1 Fe at 2.64 Å
Ir ×2; neighbours 3 N at 1.91–2.03 Å
N ×2; neighbours 4 Fe at 1.94–1.99 Å, 1 Ir at 2.03 Å
N ×2; neighbours 1 Ir at 1.91 Å, 3 Fe at 1.92 Å
N ×2; neighbours 5 Fe at 1.90–1.96 Å
N ×2; neighbours 4 Fe at 1.91–2.01 Å, 1 Ir at 2.01 Å
Volume 92.2 Å³ per formula unit, formation energy 0.321 eV/atom

---

Na2Hf8Si5S7O48
Space group P1 (No. 1), 210 atoms in the conventional cell
Cell: a = 8.861 Å, b = 15.336 Å, c = 22.816 Å, α = 89.89 °, β = 89.93 °, γ = 89.91 °
Na: neighbours 5 to 6 O at 2.25–3.00 Å
Hf: neighbours 6 O at 1.87–2.32 Å
Si: neighbours 4 O at 1.58–1.65 Å
S: neighbours 4 O at 1.44–1.50 Å
O: neighbours 0 to 1 Si at 1.58–1.65 Å, 1 Hf at 1.87–2.32 Å, 0 to 1 S at 1.44–1.50 Å, 0 to 1 Na at 2.25–3.00 Å
Volume 1033.5 Å³ per formula unit, formation energy -2.695 eV/atom